## Bond lengths by coordination number (calculated)

bond  neighbours  average length, median (Å)  average length, middle 80% (Å)  crystals  example
P–O   2           1.52                        1.50–1.54                       19        GePClO2
P–O   3           1.59                        1.47–1.65                       64        P4SeO6
P–O   4           1.54                        1.53–1.55                       11324     Na3La2Ta2SiP5O24
P–O   6           1.69                        1.68–1.69                       6         Li2Bi3P9O28

- Co(II)–O: neighbours 3, average length, median 1.87 Å, average length, middle 80% 1.85–1.89 Å, crystals 20, example K6Co2O5
- Co(II)–O: neighbours 4, average length, median 1.97 Å, average length, middle 80% 1.94–2.01 Å, crystals 131, example NaCoPO4
- Co(II)–O: neighbours 5, average length, median 2.07 Å, average length, middle 80% 2.04–2.11 Å, crystals 50, example BaMgCoO3
- Co(II)–O: neighbours 6, average length, median 2.11 Å, average length, middle 80% 2.08–2.16 Å, crystals 132, example Ca5Co3Si4O16

- Cr–S: neighbours 4, average length, median 2.36 Å, average length, middle 80% 2.19–2.41 Å, crystals 12, example Zn3CrS4
- Cr–S: neighbours 6, average length, median 2.41 Å, average length, middle 80% 2.38–2.46 Å, crystals 348, example Y3CrS6

bond	neighbours	average length, median (Å)	average length, middle 80% (Å)	crystals	example
Pb–S	2	2.93	2.89–2.97	4	PbNbS2
Pb–S	5	2.91	2.81–2.92	5	PbS
Pb–S	6	2.95	2.89–3.31	39	Pb3SbS4
Pb–S	7	3.03	2.98–3.08	38	CuPbBi3S6
Pb–S	8	3.05	2.94–3.10	40	PbS2

| bond | neighbours | average length, median (Å) | average length, middle 80% (Å) | crystals | example |
| --- | --- | --- | --- | --- | --- |
| Ta–O | 4 | 1.91 | 1.84–2.08 | 18 | K5Na3Ta7NbO20 |
| Ta–O | 5 | 1.93 | 1.89–1.98 | 32 | CaCoTa2O7 |
| Ta–O | 6 | 1.98 | 1.95–2.01 | 1541 | Na2InTaSi2SO12 |
| Ta–O | 7 | 2.05 | 2.00–2.08 | 21 | Li5Ta12O32 |
| Ta–O | 8 | 2.07 | 2.02–2.13 | 10 | Lu2Ta2O5 |

bond,neighbours,"average length, median (Å)","average length, middle 80% (Å)",crystals,example
Fe–S,3,2.26,2.24–2.33,6,Cs9Fe2S7
Fe–S,4,2.30,2.24–2.38,199,NaCuFeS2
Fe–S,5,2.35,2.28–2.44,5,CaFe2S4
Fe–S,6,2.47,2.30–2.55,169,Ba4Fe3S6F4